Relaxed crystal structures (calculated, ±5 kJ/mol per atom)

### Fe3PtN
Space group Immm (No. 71), 10 atoms in the conventional cell
Cell: a = 3.785 Å, b = 4.098 Å, c = 7.619 Å
Fe ×4 at 0.0000 0.5000 0.7522; neighbours 1 N at 1.92 Å
Fe ×2 at 0.0000 0.0000 0.0000; neighbours 2 N at 1.89 Å
Pt ×2 at 0.0000 0.0000 0.5000; neighbours 2 N at 2.05 Å
N ×2 at 0.5000 0.0000 0.0000; neighbours 4 Fe at 1.89–1.92 Å, 2 Pt at 2.05 Å
Volume 59.1 Å³ per formula unit, formation energy 64 kJ/mol

### BaMg14Zr
Space group Amm2 (No. 38), 32 atoms in the conventional cell
Cell: a = 10.542 Å, b = 6.469 Å, c = 11.513 Å
Ba ×2 at 0.5000 0.0000 0.6915; neighbours 14 Mg at 3.21–4.37 Å, 2 Zr at 3.27 Å
Mg ×2 at 0.0000 0.5000 0.6635; neighbours 12 Mg at 3.16–3.31 Å
Mg ×2 at 0.0000 0.0000 0.6661; neighbours 12 Mg at 3.15–3.33 Å
Mg ×4 at 0.5000 0.7638 0.4276; neighbours 8 Mg at 3.06–3.47 Å, 2 Zr at 3.08–3.54 Å, 2 Ba at 3.21–3.40 Å
Mg ×4 at 0.0000 0.7586 0.4158; neighbours 12 Mg at 3.06–3.35 Å
Mg ×8 at 0.2421 0.7458 0.5786; neighbours 10 Mg at 3.16–3.45 Å, 1 Zr at 3.26 Å, 1 Ba at 3.43 Å
Mg ×4 at 0.2594 0.0000 0.3216; neighbours 11 Mg at 3.20–3.39 Å, 1 Zr at 3.21 Å, 2 Ba at 4.37 Å
Mg ×4 at 0.2287 0.5000 0.3416; neighbours 11 Mg at 3.06–3.47 Å, 1 Ba at 3.34 Å
Zr ×2 at 0.5000 0.5000 0.6504; neighbours 10 Mg at 3.08–3.54 Å, 2 Ba at 3.27 Å
Volume 392.6 Å³ per formula unit, formation energy 166 kJ/mol

### Ce3Al2I2
Space group C2/m (No. 12), 28 atoms in the conventional cell
Cell: a = 19.441 Å, b = 4.250 Å, c = 12.240 Å, β = 121.45 °
Ce ×4 at 0.1678 0.0000 0.8908; neighbours 4 Al at 3.12–3.25 Å, 2 I at 3.17 Å
Ce ×4 at 0.9660 0.5000 0.8087; neighbours 6 Al at 3.22–3.53 Å, 3 I at 3.37–3.41 Å
Ce ×4 at 0.2460 0.0000 0.3029; neighbours 3 Al at 3.12–3.25 Å, 4 I at 3.27–3.45 Å
Al ×4 at 0.9263 0.0000 0.9661; neighbours 3 Al at 2.53–2.59 Å, 6 Ce at 3.12–3.25 Å
Al ×4 at 0.1613 0.5000 0.0859; neighbours 2 Al at 2.59 Å, 7 Ce at 3.12–3.53 Å
I ×4 at 0.8590 0.0000 0.5580; neighbours 5 Ce at 3.27–3.45 Å
I ×4 at 0.0756 0.5000 0.6679; neighbours 4 Ce at 3.17–3.37 Å
Volume 215.7 Å³ per formula unit, formation energy -646 kJ/mol

### SrS3
Space group Aea2 (No. 41), 16 atoms in the conventional cell
Cell: a = 6.831 Å, b = 8.064 Å, c = 7.068 Å
Sr ×4 at 0.5000 0.5000 0.4995; neighbours 10 S at 2.97–3.81 Å
S ×4 at 0.5000 0.5000 0.0380; neighbours 2 S at 2.08 Å, 4 Sr at 3.26–3.81 Å
S ×8 at 0.3599 0.3335 0.8593; neighbours 1 S at 2.08 Å, 3 Sr at 2.97–3.03 Å
Volume 97.3 Å³ per formula unit, formation energy -475 kJ/mol

### LaPmRu2
Space group Fm-3m (No. 225), 16 atoms in the conventional cell
Cell: a = 6.976 Å
La ×4 at 0.0000 0.0000 0.0000; neighbours 8 Ru at 3.02 Å, 6 Pm at 3.49 Å, 12 La at 4.93 Å
Pm ×4 at 0.0000 0.5000 0.0000; neighbours 8 Ru at 3.02 Å, 6 La at 3.49 Å, 12 Pm at 4.93 Å
Ru ×8 at 0.2500 0.7500 0.2500; neighbours 4 La at 3.02 Å, 4 Pm at 3.02 Å, 6 Ru at 3.49 Å
Volume 84.9 Å³ per formula unit, formation energy -18 kJ/mol

### Li3MnCr2O6
Space group C2/m (No. 12), 24 atoms in the conventional cell
Cell: a = 13.048 Å, b = 2.864 Å, c = 5.778 Å, β = 103.16 °
Li ×2 at 0.5000 0.5000 0.0000; neighbours 6 O at 2.12–2.20 Å
Li ×4 at 0.8268 0.5000 0.6590; neighbours 6 O at 2.02–2.33 Å
Mn ×2 at 0.5000 0.5000 0.5000; neighbours 6 O at 1.96–2.14 Å
Cr ×4 at 0.8299 0.5000 0.1686; neighbours 6 O at 1.97–2.03 Å
O ×4 at 0.8318 0.0000 0.4029; neighbours 2 Cr at 1.97 Å, 3 Li at 2.02–2.07 Å, 1 Mn at 2.14 Å
O ×4 at 0.6729 0.5000 0.0710; neighbours 3 Cr at 1.99 Å, 3 Li at 2.12–2.20 Å
O ×4 at 0.5102 0.0000 0.7351; neighbours 2 Mn at 1.96 Å, 1 Cr at 2.03 Å, 3 Li at 2.12–2.33 Å
Volume 105.1 Å³ per formula unit, formation energy -2689 kJ/mol

### Ca8ZnBiV7O28
Space group Cc (No. 9), 180 atoms in the conventional cell
Cell: a = 18.664 Å, b = 10.780 Å, c = 13.951 Å, β = 116.47 °
Ca ×4 at 0.8183 0.7506 0.7970; neighbours 8 O at 2.30–3.10 Å
Ca ×4 at 0.6155 0.5492 0.7996; neighbours 8 O at 2.32–3.07 Å
Ca ×4 at 0.0089 0.9606 0.9659; neighbours 9 O at 2.35–3.06 Å
Ca ×4 at 0.1133 0.4537 0.7988; neighbours 8 O at 2.28–3.02 Å
Ca ×4 at 0.9985 0.5466 0.9761; neighbours 9 O at 2.41–2.99 Å
Ca ×4 at 0.2107 0.7310 0.9821; neighbours 9 O at 2.33–3.05 Å
Ca ×4 at 0.8994 0.4462 0.6958; neighbours 8 O at 2.35–2.96 Å
Ca ×4 at 0.3743 0.5310 0.6967; neighbours 8 O at 2.35–3.05 Å
V ×4 at 0.0167 0.7498 0.8034; neighbours 4 O at 1.69–1.78 Å
V ×4 at 0.9576 0.7728 0.0937; neighbours 4 O at 1.69–1.72 Å
V ×4 at 0.7097 0.4824 0.0959; neighbours 4 O at 1.69–1.73 Å
V ×4 at 0.1826 0.4940 0.0954; neighbours 4 O at 1.69–1.72 Å
V ×4 at 0.0415 0.7689 0.4062; neighbours 4 O at 1.69–1.73 Å
V ×4 at 0.8152 0.5073 0.4045; neighbours 4 O at 1.67–1.75 Å
V ×4 at 0.2972 0.4742 0.4071; neighbours 4 O at 1.67–1.75 Å
Zn ×4 at 0.7527 0.7523 0.0007; neighbours 6 O at 2.06–2.14 Å
Bi ×4 at 0.1702 0.7777 0.7051; neighbours 8 O at 2.15–2.84 Å
O ×4 at 0.9322 0.8358 0.7708; neighbours 1 V at 1.71 Å, 3 Ca at 2.38–2.79 Å
O ×4 at 0.0856 0.8231 0.7653; neighbours 1 V at 1.78 Å, 1 Bi at 2.15 Å, 2 Ca at 2.50–3.05 Å
O ×4 at 0.9998 0.5987 0.7662; neighbours 1 V at 1.70 Å, 3 Ca at 2.35–2.99 Å
O ×4 at 0.9299 0.7519 0.9617; neighbours 1 V at 1.69 Å, 3 Ca at 2.31–2.68 Å
O ×4 at 0.6419 0.4614 0.9671; neighbours 1 V at 1.69 Å, 3 Ca at 2.36–2.76 Å
O ×4 at 0.0637 0.7497 0.9386; neighbours 1 V at 1.69 Å, 3 Ca at 2.54–2.67 Å
O ×4 at 0.8750 0.7706 0.1176; neighbours 1 V at 1.72 Å, 1 Zn at 2.14 Å, 2 Ca at 2.41–2.53 Å
O ×4 at 0.7622 0.6161 0.1098; neighbours 1 V at 1.70 Å, 1 Zn at 2.06 Å, 1 Ca at 2.39 Å, 1 Bi at 2.84 Å
O ×4 at 0.0047 0.9130 0.1275; neighbours 1 V at 1.71 Å, 3 Ca at 2.35–3.05 Å
O ×4 at 0.6608 0.5016 0.1747; neighbours 1 V at 1.73 Å, 2 Ca at 2.32–3.06 Å, 1 Bi at 2.41 Å
O ×4 at 0.1369 0.5336 0.9645; neighbours 1 V at 1.69 Å, 3 Ca at 2.32–2.66 Å
O ×4 at 0.0154 0.6491 0.1592; neighbours 1 V at 1.70 Å, 3 Ca at 2.28–2.67 Å
O ×4 at 0.7739 0.3600 0.1305; neighbours 1 V at 1.70 Å, 3 Ca at 2.33–2.96 Å
O ×4 at 0.9990 0.8971 0.3270; neighbours 1 V at 1.73 Å, 3 Ca at 2.36–2.44 Å
O ×4 at 0.2417 0.6157 0.1616; neighbours 1 V at 1.70 Å, 3 Ca at 2.30–2.79 Å
O ×4 at 0.1081 0.4582 0.1312; neighbours 1 V at 1.72 Å, 2 Ca at 2.41–2.48 Å, 1 Bi at 2.79 Å
O ×4 at 0.7535 0.6384 0.3691; neighbours 1 V at 1.75 Å, 1 Bi at 2.30 Å, 2 Ca at 2.50–3.07 Å
O ×4 at 0.2438 0.3682 0.1162; neighbours 1 V at 1.71 Å, 1 Zn at 2.10 Å, 1 Ca at 2.44 Å, 1 Bi at 2.72 Å
O ×4 at 0.8635 0.4725 0.3285; neighbours 1 V at 1.71 Å, 3 Ca at 2.40–2.52 Å
O ×4 at 0.1297 0.7489 0.3951; neighbours 1 V at 1.73 Å, 1 Zn at 2.10 Å, 2 Ca at 2.50 Å
O ×4 at 0.7562 0.3782 0.3904; neighbours 1 V at 1.73 Å, 1 Zn at 2.11 Å, 2 Ca at 2.48–2.51 Å
O ×4 at 0.9892 0.6339 0.3667; neighbours 1 V at 1.70 Å, 3 Ca at 2.38–3.02 Å
O ×4 at 0.2577 0.6220 0.3920; neighbours 1 V at 1.73 Å, 1 Zn at 2.07 Å, 2 Ca at 2.50–2.55 Å
O ×4 at 0.2126 0.3822 0.3341; neighbours 1 V at 1.75 Å, 1 Bi at 2.36 Å, 2 Ca at 2.41–2.45 Å
O ×4 at 0.0590 0.8159 0.5306; neighbours 1 V at 1.69 Å, 1 Bi at 2.43 Å, 1 Ca at 2.60 Å
O ×4 at 0.8887 0.5157 0.5292; neighbours 1 V at 1.67 Å, 2 Ca at 2.37–2.56 Å
O ×4 at 0.3704 0.4774 0.3660; neighbours 1 V at 1.70 Å, 3 Ca at 2.40–3.10 Å
O ×4 at 0.3289 0.4249 0.5331; neighbours 1 V at 1.67 Å, 2 Ca at 2.35–2.61 Å
Volume 628.1 Å³ per formula unit, formation energy -12211 kJ/mol

### CuH9CN4SCl3O
Space group P-1 (No. 2), 40 atoms in the conventional cell
Cell: a = 7.678 Å, b = 8.252 Å, c = 9.004 Å, α = 94.58 °, β = 102.38 °, γ = 98.51 °
Cu ×2 at 0.1549 0.9906 0.9073; neighbours 1 N at 1.91 Å, 1 S at 2.23 Å, 2 Cl at 2.31–2.66 Å
H ×2 at 0.2242 0.9956 0.3127; neighbours 1 O at 0.97 Å
H ×2 at 0.1263 0.7616 0.6179; neighbours 1 N at 1.03 Å
H ×2 at 0.9245 0.8041 0.5038; neighbours 1 N at 1.03 Å
H ×2 at 0.6559 0.2561 0.5127
H ×2 at 0.6382 0.2677 0.9021; neighbours 1 N at 1.02 Å
H ×2 at 0.1861 0.3528 0.1369; neighbours 1 Cl at 1.30 Å
H ×2 at 0.1173 0.6024 0.8732; neighbours 1 Cl at 1.30 Å
H ×2 at 0.6277 0.3015 0.4456
H ×2 at 0.4099 0.0768 0.4050; neighbours 1 O at 0.96 Å
C ×2 at 0.4043 0.2046 0.7438; neighbours 2 N at 1.16–1.33 Å
S ×2 at 0.4381 0.1104 0.0192; neighbours 1 N at 1.68 Å, 1 S at 2.21 Å, 1 Cu at 2.23 Å
N ×2 at 0.0155 0.9405 0.7009; neighbours 1 N at 1.23 Å, 1 Cu at 1.91 Å
N ×2 at 0.0251 0.8313 0.6030; neighbours 2 H at 1.03 Å, 1 N at 1.23 Å
N ×2 at 0.5040 0.2217 0.8863; neighbours 1 H at 1.02 Å, 1 C at 1.33 Å, 1 S at 1.68 Å
N ×2 at 0.3108 0.1958 0.6227; neighbours 1 C at 1.16 Å
Cl ×2 at 0.6908 0.5623 0.7508; neighbours 1 H at 1.30 Å
Cl ×2 at 0.0421 0.7827 0.0355; neighbours 2 Cu at 2.31–2.66 Å
Cl ×2 at 0.2005 0.5302 0.7830; neighbours 1 H at 1.30 Å
O ×2 at 0.3522 0.9937 0.3206; neighbours 2 H at 0.96 Å
Volume 273.7 Å³ per formula unit, formation energy -346 kJ/mol

* * *

Relaxed crystal structures (±1.2 kcal/mol per atom)

### Nd2IrAu
Space group Fm-3m (No. 225), 16 atoms in the conventional cell
Cell: a = 7.122 Å
Nd ×8 at 0.2500 0.7500 0.7500; neighbours 4 Au at 3.08 Å, 4 Ir at 3.08 Å, 6 Nd at 3.56 Å
Ir ×4 at 0.0000 0.5000 0.5000; neighbours 8 Nd at 3.08 Å
Au ×4 at 0.0000 0.0000 0.5000; neighbours 8 Nd at 3.08 Å
Volume 90.3 Å³ per formula unit, formation energy -64 kcal/mol
Same arrangement of atoms: Sr2CdGa, MgPr2Tl, Sc2PtAl, Ac2CdSn

### Li3Co2Mn2O8
Space group Pm (No. 6), 15 atoms in the conventional cell
Cell: a = 4.844 Å, b = 2.820 Å, c = 9.623 Å, β = 90.73 °
Li ×1 at 0.7972 0.0000 0.2412; neighbours 6 O at 2.05–2.15 Å
Li ×1 at 0.9487 0.5000 0.7433; neighbours 6 O at 2.03–2.17 Å
Li ×1 at 0.2941 0.5000 0.2405; neighbours 6 O at 2.04–2.14 Å
Mn ×1 at 0.4553 0.0000 0.9913; neighbours 6 O at 1.89–1.98 Å, 2 Mn at 2.82 Å
Mn ×1 at 0.3029 0.5000 0.5031; neighbours 6 O at 1.87–1.97 Å, 2 Mn at 2.82 Å
Co ×1 at 0.8005 0.0000 0.4940; neighbours 6 O at 1.89–1.94 Å
Co ×1 at 0.9571 0.5000 0.0029; neighbours 6 O at 1.89–1.93 Å
O ×1 at 0.6221 0.5000 0.1091; neighbours 1 Co at 1.93 Å, 2 Mn at 1.98 Å, 3 Li at 2.04–2.07 Å
O ×1 at 0.1271 0.0000 0.6054; neighbours 1 Co at 1.90 Å, 2 Mn at 1.92 Å, 2 Li at 2.13 Å
O ×1 at 0.4621 0.0000 0.3862; neighbours 1 Co at 1.93 Å, 2 Mn at 1.97 Å, 3 Li at 2.14 Å
O ×1 at 0.7954 0.0000 0.8960; neighbours 1 Mn at 1.90 Å, 2 Co at 1.91 Å, 2 Li at 2.17 Å
O ×1 at 0.1284 0.0000 0.1099; neighbours 2 Co at 1.93 Å, 1 Mn at 1.96 Å, 3 Li at 2.05 Å
O ×1 at 0.6437 0.5000 0.5973; neighbours 1 Mn at 1.87 Å, 2 Co at 1.89 Å, 1 Li at 2.03 Å
O ×1 at 0.9703 0.5000 0.3865; neighbours 2 Co at 1.94 Å, 1 Mn at 1.95 Å, 3 Li at 2.12–2.15 Å
O ×1 at 0.2779 0.5000 0.8938; neighbours 1 Co at 1.89 Å, 2 Mn at 1.89 Å, 1 Li at 2.14 Å
Volume 131.4 Å³ per formula unit, formation energy -641 kcal/mol

### CuH2SeO5
Space group P-1 (No. 2), 18 atoms in the conventional cell
Cell: a = 5.094 Å, b = 5.497 Å, c = 7.420 Å, α = 104.07 °, β = 106.54 °, γ = 97.70 °
Cu ×1 at 0.0000 0.0000 0.0000; neighbours 6 O at 1.95–2.45 Å
Cu ×1 at 0.5000 0.5000 0.5000; neighbours 6 O at 1.94–2.34 Å
H ×2 at 0.9089 0.4778 0.7710; neighbours 1 O at 0.98 Å
H ×2 at 0.0300 0.6662 0.6682; neighbours 1 O at 0.98 Å
Se ×2 at 0.5695 0.8715 0.2306; neighbours 4 O at 1.62–1.65 Å
O ×2 at 0.6749 0.8185 0.0385; neighbours 1 Se at 1.64 Å, 1 Cu at 1.95 Å
O ×2 at 0.2227 0.8059 0.1525; neighbours 1 Se at 1.65 Å, 1 Cu at 1.97 Å
O ×2 at 0.6960 0.1629 0.3764; neighbours 1 Se at 1.62 Å, 1 Cu at 2.34 Å
O ×2 at 0.6714 0.6643 0.3455; neighbours 1 Se at 1.63 Å, 1 Cu at 1.94 Å
O ×2 at 0.1271 0.3823 0.2859; neighbours 2 H at 0.98 Å, 2 Cu at 2.00–2.45 Å
Volume 94.3 Å³ per formula unit, formation energy -196 kcal/mol

### Y2MnCrO6
Space group P2_1/c (No. 14), 20 atoms in the conventional cell
Cell: a = 7.438 Å, b = 5.231 Å, c = 5.641 Å, β = 90.51 °
Y ×4 at 0.2503 0.5183 0.0762; neighbours 9 O at 2.23–3.16 Å
Mn ×2 at 0.5000 0.5000 0.5000; neighbours 6 O at 1.89–2.15 Å
Cr ×2 at 0.0000 0.0000 0.0000; neighbours 6 O at 1.96–2.02 Å
O ×4 at 0.0544 0.8085 0.3032; neighbours 2 Cr at 2.00–2.02 Å, 3 Y at 2.30–2.61 Å
O ×4 at 0.5547 0.2016 0.6764; neighbours 2 Mn at 1.89–2.15 Å, 3 Y at 2.26–2.60 Å
O ×4 at 0.2504 0.3903 0.4635; neighbours 1 Mn at 1.95 Å, 1 Cr at 1.96 Å, 3 Y at 2.23–3.16 Å
Volume 109.7 Å³ per formula unit, formation energy -727 kcal/mol

### ThTe2O6
Space group P2_1/c (No. 14), 36 atoms in the conventional cell
Cell: a = 7.180 Å, b = 11.186 Å, c = 8.593 Å, β = 124.57 °
Th ×4 at 0.2509 0.0930 0.5101; neighbours 8 O at 2.32–2.60 Å
Te ×4 at 0.7018 0.2770 0.9388; neighbours 3 O at 1.86–1.89 Å
Te ×4 at 0.7756 0.9275 0.0380; neighbours 3 O at 1.87–1.88 Å
O ×4 at 0.5388 0.2472 0.6811; neighbours 1 Te at 1.86 Å, 1 Th at 2.44 Å
O ×4 at 0.5101 0.4008 0.9188; neighbours 1 Te at 1.89 Å, 2 Th at 2.40–2.60 Å
O ×4 at 0.8875 0.4019 0.9561; neighbours 1 Te at 1.88 Å, 2 Th at 2.38–2.44 Å
O ×4 at 0.0284 0.0231 0.2021; neighbours 1 Te at 1.88 Å, 1 Th at 2.32 Å
O ×4 at 0.6508 0.9027 0.1778; neighbours 1 Te at 1.88 Å, 1 Th at 2.35 Å
O ×4 at 0.9303 0.7822 0.1012; neighbours 1 Te at 1.87 Å, 1 Th at 2.38 Å
Volume 142.1 Å³ per formula unit, formation energy -457 kcal/mol

### Ni3Zn22
Space group C2/m (No. 12), 50 atoms in the conventional cell
Cell: a = 13.284 Å, b = 7.400 Å, c = 7.620 Å, β = 110.97 °
Zn ×8 at 0.9585 0.6960 0.8115; neighbours 2 Ni at 2.49–2.62 Å, 9 Zn at 2.58–3.02 Å
Zn ×4 at 0.5000 0.8233 0.5000; neighbours 9 Zn at 2.58–2.71 Å, 2 Ni at 2.62 Å
Zn ×4 at 0.6692 0.5000 0.2839; neighbours 2 Ni at 2.47–2.50 Å, 10 Zn at 2.61–2.87 Å
Zn ×4 at 0.5225 0.5000 0.6757; neighbours 10 Zn at 2.53–2.89 Å, 1 Ni at 2.59 Å
Zn ×4 at 0.6486 0.0000 0.7728; neighbours 12 Zn at 2.53–3.02 Å, 1 Ni at 2.53 Å
Zn ×4 at 0.8151 0.5000 0.8776; neighbours 9 Zn at 2.53–2.75 Å, 1 Ni at 2.62 Å
Zn ×8 at 0.6572 0.6799 0.9634; neighbours 11 Zn at 2.55–2.98 Å, 1 Ni at 2.57 Å
Zn ×8 at 0.6923 0.6905 0.5991; neighbours 2 Ni at 2.53–2.56 Å, 9 Zn at 2.58–2.98 Å
Ni ×4 at 0.8421 0.5000 0.5534; neighbours 11 Zn at 2.47–2.62 Å
Ni ×2 at 0.5000 0.5000 0.0000; neighbours 12 Zn at 2.50–2.62 Å
Volume 349.7 Å³ per formula unit, formation energy -76 kcal/mol